Mixtures of solids and their lowest-energy products at 0 K (computed)

Ge3N4 + Be3N2 ⟶ 3 BeGeN2   -47 ± 9 kcal/mol
GdBr3 + BiBr3: no products of lower energy found
La2O3 + 2 Ho ⟶ 2 La + Ho2O3   -23 ± 3 kcal/mol
SiO2 + Bi: no products of lower energy found
Na2O + BeO ⟶ Na2BeO2   -7 ± 1.9 kcal/mol
Tl2O + Cd ⟶ 2 Tl + CdO   -23 ± 1.8 kcal/mol
AlI3 + LiI: no products of lower energy found
Nd2S3 + 2 Li ⟶ Li2S + 2 NdS   -46 ± 6 kcal/mol